Crystal structures (calculated, machine-learned potential, ±0.03 eV/atom)

V2P3O12
Space group P-1 (No. 2), 34 atoms in the conventional cell
Cell: a = 6.141 Å, b = 7.953 Å, c = 9.200 Å, α = 108.84 °, β = 104.61 °, γ = 103.95 °
V ×2 at 0.3532 0.4468 0.1142; neighbours 6 O at 1.71–2.15 Å
V ×2 at 0.9353 0.2874 0.4859; neighbours 6 O at 1.80–2.10 Å
P ×2 at 0.7735 0.8325 0.2469; neighbours 4 O at 1.49–1.56 Å
P ×2 at 0.6244 0.7803 0.6406; neighbours 4 O at 1.45–1.64 Å
P ×2 at 0.8446 0.3596 0.1488; neighbours 4 O at 1.45–1.61 Å
O ×2 at 0.7258 0.9820 0.7434; neighbours 1 P at 1.45 Å
O ×2 at 0.2221 0.8444 0.9258; neighbours 1 P at 1.45 Å
O ×2 at 0.2087 0.9655 0.6792; neighbours 1 P at 1.49 Å, 1 V at 1.90 Å
O ×2 at 0.3584 0.7088 0.5178; neighbours 1 P at 1.57 Å, 1 V at 1.80 Å
O ×2 at 0.0898 0.5562 0.6589; neighbours 1 P at 1.58 Å, 2 V at 2.02–2.10 Å
O ×2 at 0.7646 0.6909 0.5420; neighbours 1 P at 1.53 Å, 1 V at 1.90 Å
O ×2 at 0.9776 0.7932 0.3483; neighbours 1 P at 1.52 Å, 1 V at 1.85 Å
O ×2 at 0.6710 0.4504 0.0765; neighbours 1 P at 1.56 Å, 2 V at 2.06–2.15 Å
O ×2 at 0.5322 0.7001 0.2383; neighbours 1 P at 1.56 Å, 1 V at 1.84 Å
O ×2 at 0.0872 0.4706 0.1311; neighbours 1 P at 1.61 Å, 1 V at 1.73 Å
O ×2 at 0.4124 0.3477 0.2529; neighbours 1 P at 1.64 Å, 1 V at 1.71 Å
O ×2 at 0.2266 0.2237 0.9311; neighbours 1 P at 1.55 Å, 1 V at 1.83 Å
Volume 192.5 Å³ per formula unit, formation energy -2.286 eV/atom

VPO7
Space group P-1 (No. 2), 36 atoms in the conventional cell
Cell: a = 5.645 Å, b = 7.258 Å, c = 12.339 Å, α = 90.35 °, β = 102.68 °, γ = 92.08 °
V ×2 at 0.1339 0.7842 0.6267; neighbours 6 O at 1.60–2.36 Å
V ×2 at 0.1373 0.7345 0.1284; neighbours 6 O at 1.59–2.38 Å
P ×2 at 0.1458 0.6436 0.3808; neighbours 4 O at 1.50–1.58 Å
P ×2 at 0.1501 0.8718 0.8801; neighbours 4 O at 1.50–1.57 Å
O ×2 at 0.0383 0.7205 0.2666; neighbours 1 P at 1.52 Å, 1 V at 1.91 Å
O ×2 at 0.0268 0.8090 0.7625; neighbours 1 P at 1.52 Å, 1 V at 1.91 Å
O ×2 at 0.0960 0.7291 0.9635; neighbours 1 P at 1.53 Å, 1 V at 2.00 Å
O ×2 at 0.0792 0.7754 0.4654; neighbours 1 P at 1.53 Å, 1 V at 1.95 Å
O ×2 at 0.7539 0.5741 0.0767; neighbours 1 V at 2.38 Å
O ×2 at 0.7554 0.9257 0.5793; neighbours 1 V at 2.36 Å
O ×2 at 0.0834 0.4445 0.3957; neighbours 1 P at 1.50 Å, 1 V at 2.01 Å
O ×2 at 0.0904 0.0654 0.9043; neighbours 1 P at 1.50 Å, 1 V at 1.96 Å
O ×2 at 0.3965 0.7004 0.6651; neighbours 1 V at 1.60 Å
O ×2 at 0.4025 0.8289 0.1645; neighbours 1 V at 1.59 Å
O ×2 at 0.4324 0.6376 0.4013; neighbours 1 P at 1.58 Å
O ×2 at 0.4320 0.8470 0.9048; neighbours 1 P at 1.57 Å
O ×2 at 0.2670 0.0052 0.6323; neighbours 1 V at 1.74 Å
O ×2 at 0.2523 0.5136 0.1341; neighbours 1 V at 1.75 Å
Volume 123.2 Å³ per formula unit, formation energy -1.215 eV/atom

V2P2O9
Space group Pbcn (No. 60), 52 atoms in the conventional cell
Cell: a = 8.332 Å, b = 9.491 Å, c = 7.516 Å
V ×8 at 0.6891 0.4958 0.0382; neighbours 6 O at 1.61–2.20 Å
P ×8 at 0.4973 0.7990 0.0447; neighbours 4 O at 1.49–1.58 Å
O ×8 at 0.3552 0.8637 0.5348; neighbours 1 P at 1.50 Å, 1 V at 1.95 Å
O ×8 at 0.1808 0.9680 0.2513; neighbours 2 V at 1.61–2.20 Å
O ×8 at 0.5003 0.6361 0.4712; neighbours 1 P at 1.55 Å, 2 V at 2.07 Å
O ×8 at 0.3439 0.1480 0.4667; neighbours 1 P at 1.49 Å, 1 V at 1.94 Å
O ×4 at 0.0000 0.6648 0.7500; neighbours 2 P at 1.58 Å
Volume 148.6 Å³ per formula unit, formation energy -2.520 eV/atom

VP4O12
Space group C2/m (No. 12), 68 atoms in the conventional cell
Cell: a = 16.672 Å, b = 12.422 Å, c = 5.125 Å, β = 101.96 °
V ×4 at 0.2500 0.2500 0.5000; neighbours 6 O at 1.81–1.98 Å
P ×8 at 0.4207 0.7793 0.3240; neighbours 4 O at 1.44–1.62 Å
P ×8 at 0.1912 0.8804 0.9666; neighbours 4 O at 1.49–1.58 Å
O ×8 at 0.3572 0.7776 0.5063; neighbours 1 P at 1.55 Å, 1 V at 1.81 Å
O ×4 at 0.5000 0.7246 0.5000; neighbours 2 P at 1.59 Å
O ×8 at 0.2172 0.8748 0.2627; neighbours 1 P at 1.49 Å, 1 V at 1.98 Å
O ×8 at 0.4324 0.8768 0.1862; neighbours 1 P at 1.44 Å
O ×8 at 0.3933 0.6772 0.1293; neighbours 2 P at 1.57–1.62 Å
O ×4 at 0.1664 0.0000 0.8847; neighbours 2 P at 1.58 Å
O ×8 at 0.7482 0.1591 0.1893; neighbours 1 P at 1.50 Å, 1 V at 1.95 Å
Volume 259.6 Å³ per formula unit, formation energy -2.325 eV/atom

VP2O7
Space group P2_1 (No. 4), 20 atoms in the conventional cell
Cell: a = 4.766 Å, b = 7.855 Å, c = 6.847 Å, β = 106.20 °
V ×2 at 0.2870 0.0012 0.2740; neighbours 6 O at 1.86–1.95 Å
P ×2 at 0.7293 0.2320 0.1001; neighbours 4 O at 1.50–1.59 Å
P ×2 at 0.8939 0.8202 0.5104; neighbours 4 O at 1.50–1.59 Å
O ×2 at 0.0910 0.8290 0.3689; neighbours 1 P at 1.53 Å, 1 V at 1.86 Å
O ×2 at 0.3695 0.8339 0.0919; neighbours 1 P at 1.50 Å, 1 V at 1.93 Å
O ×2 at 0.9216 0.0809 0.0896; neighbours 1 P at 1.51 Å, 1 V at 1.95 Å
O ×2 at 0.9075 0.3624 0.2671; neighbours 2 P at 1.59 Å
O ×2 at 0.4642 0.1767 0.1684; neighbours 1 P at 1.53 Å, 1 V at 1.86 Å
O ×2 at 0.6586 0.9533 0.4645; neighbours 1 P at 1.50 Å, 1 V at 1.92 Å
O ×2 at 0.7796 0.6416 0.5142; neighbours 1 P at 1.51 Å, 1 V at 1.92 Å
Volume 123.1 Å³ per formula unit, formation energy -2.457 eV/atom

V2P2O9
Space group Pnma (No. 62), 52 atoms in the conventional cell
Cell: a = 13.522 Å, b = 6.277 Å, c = 7.615 Å
V ×4 at 0.8809 0.7500 0.3487; neighbours 6 O at 1.84–2.07 Å
V ×4 at 0.0000 0.5000 0.0000; neighbours 6 O at 1.82–2.01 Å
P ×4 at 0.9379 0.2500 0.3492; neighbours 4 O at 1.50–1.58 Å
P ×4 at 0.6956 0.7500 0.4117; neighbours 4 O at 1.50–1.55 Å
O ×8 at 0.3744 0.0543 0.5755; neighbours 1 P at 1.55 Å, 1 V at 1.82 Å
O ×4 at 0.4908 0.2500 0.3365; neighbours 1 P at 1.58 Å, 2 V at 2.01 Å
O ×4 at 0.9540 0.7500 0.1414; neighbours 3 V at 1.86–2.00 Å
O ×4 at 0.7535 0.7500 0.2376; neighbours 1 P at 1.54 Å, 1 V at 1.92 Å
O ×8 at 0.3756 0.4466 0.1424; neighbours 1 P at 1.50 Å, 1 V at 1.91 Å
O ×4 at 0.9815 0.7500 0.5112; neighbours 1 P at 1.52 Å, 1 V at 1.84 Å
O ×4 at 0.7235 0.2500 0.0471; neighbours 1 P at 1.50 Å, 1 V at 2.07 Å
Volume 161.6 Å³ per formula unit, formation energy -2.403 eV/atom


V3P3O13
Space group P2_1/m (No. 11), 38 atoms in the conventional cell
Cell: a = 7.474 Å, b = 6.256 Å, c = 10.107 Å, β = 99.04 °
V ×2 at 0.8607 0.7500 0.1877; neighbours 6 O at 1.79–2.23 Å
V ×2 at 0.2964 0.7500 0.4421; neighbours 5 O at 1.74–1.91 Å
V ×2 at 0.5000 0.0000 0.0000; neighbours 6 O at 1.94–2.07 Å
P ×2 at 0.7235 0.7500 0.4816; neighbours 4 O at 1.50–1.61 Å
P ×2 at 0.2389 0.7500 0.7677; neighbours 4 O at 1.51–1.56 Å
P ×2 at 0.8023 0.2500 0.8772; neighbours 4 O at 1.51–1.56 Å
O ×2 at 0.8446 0.2500 0.7312; neighbours 1 P at 1.56 Å, 2 V at 1.90–2.23 Å
O ×4 at 0.2531 0.0509 0.4328; neighbours 1 P at 1.51 Å, 1 V at 1.91 Å
O ×2 at 0.2914 0.7500 0.6247; neighbours 1 P at 1.56 Å, 1 V at 1.85 Å
O ×4 at 0.7028 0.0493 0.9057; neighbours 1 P at 1.51 Å, 1 V at 1.94 Å
O ×2 at 0.1561 0.2500 0.6235; neighbours 1 P at 1.50 Å, 1 V at 1.93 Å
O ×2 at 0.3647 0.2500 0.9028; neighbours 3 V at 1.79–2.03 Å
O ×2 at 0.5167 0.7500 0.4076; neighbours 1 P at 1.61 Å, 1 V at 1.74 Å
O ×4 at 0.1308 0.5534 0.7891; neighbours 1 P at 1.51 Å, 1 V at 1.91 Å
O ×2 at 0.0035 0.2500 0.9489; neighbours 1 P at 1.56 Å, 1 V at 1.84 Å
O ×2 at 0.5829 0.2500 0.1300; neighbours 1 P at 1.55 Å, 2 V at 2.07 Å
Volume 233.3 Å³ per formula unit, formation energy -2.463 eV/atom

---

VPO5
Space group Pna2_1 (No. 33), 56 atoms in the conventional cell
Cell: a = 12.324 Å, b = 6.068 Å, c = 10.584 Å
V ×4 at 0.6080 0.5152 0.4950; neighbours 6 O at 1.61–2.24 Å
V ×4 at 0.7393 0.7925 0.2450; neighbours 6 O at 1.59–2.25 Å
P ×4 at 0.5127 0.3357 0.7604; neighbours 4 O at 1.49–1.58 Å
P ×4 at 0.6887 0.0097 0.5172; neighbours 4 O at 1.53–1.54 Å
O ×4 at 0.4961 0.5421 0.3919; neighbours 1 P at 1.58 Å, 1 V at 1.77 Å
O ×4 at 0.5181 0.4991 0.6554; neighbours 1 P at 1.49 Å, 1 V at 2.03 Å
O ×4 at 0.5870 0.8145 0.2498; neighbours 1 P at 1.53 Å, 1 V at 1.88 Å
O ×4 at 0.6162 0.1977 0.7739; neighbours 1 P at 1.53 Å, 1 V at 1.90 Å
O ×4 at 0.6115 0.2071 0.5041; neighbours 1 P at 1.54 Å, 1 V at 1.87 Å
O ×4 at 0.6179 0.8101 0.5492; neighbours 1 P at 1.53 Å, 1 V at 1.88 Å
O ×4 at 0.7055 0.5380 0.3947; neighbours 2 V at 1.61–2.25 Å
O ×4 at 0.7343 0.4827 0.6464; neighbours 2 V at 1.59–2.24 Å
O ×4 at 0.7496 0.4684 0.8944; neighbours 1 P at 1.53 Å, 1 V at 1.91 Å
O ×4 at 0.7311 0.5592 0.1256; neighbours 1 P at 1.54 Å, 1 V at 1.90 Å
Volume 98.9 Å³ per formula unit, formation energy -2.346 eV/atom

---

VP4O12
Space group P2_1 (No. 4), 34 atoms in the conventional cell
Cell: a = 5.094 Å, b = 13.381 Å, c = 7.147 Å, β = 101.00 °
V ×2 at 0.0041 0.7306 0.5054; neighbours 6 O at 1.81–1.98 Å
P ×2 at 0.3819 0.6778 0.9062; neighbours 4 O at 1.44–1.61 Å
P ×2 at 0.4822 0.8696 0.4468; neighbours 4 O at 1.49–1.57 Å
P ×2 at 0.5253 0.5933 0.5629; neighbours 4 O at 1.49–1.57 Å
P ×2 at 0.7178 0.8279 0.1245; neighbours 4 O at 1.44–1.62 Å
O ×2 at 0.4684 0.8511 0.2278; neighbours 2 P at 1.57–1.62 Å
O ×2 at 0.3032 0.6560 0.4576; neighbours 1 P at 1.49 Å, 1 V at 1.91 Å
O ×2 at 0.4593 0.1073 0.2167; neighbours 2 P at 1.57–1.61 Å
O ×2 at 0.1292 0.2450 0.7465; neighbours 1 P at 1.55 Å, 1 V at 1.81 Å
O ×2 at 0.2141 0.8542 0.4965; neighbours 1 P at 1.49 Å, 1 V at 1.98 Å
O ×2 at 0.6579 0.1312 0.9195; neighbours 1 P at 1.44 Å
O ×2 at 0.7083 0.8106 0.5592; neighbours 1 P at 1.50 Å, 1 V at 1.95 Å
O ×2 at 0.7952 0.6079 0.5154; neighbours 1 P at 1.49 Å, 1 V at 1.96 Å
O ×2 at 0.4247 0.2734 0.0623; neighbours 2 P at 1.57–1.60 Å
O ×2 at 0.5639 0.9823 0.4781; neighbours 2 P at 1.56 Å
O ×2 at 0.1333 0.4157 0.9094; neighbours 1 P at 1.44 Å
O ×2 at 0.1401 0.7172 0.7632; neighbours 1 P at 1.54 Å, 1 V at 1.85 Å
Volume 239.1 Å³ per formula unit, formation energy -2.347 eV/atom